## Crystal structures (computed, ±0.05 eV/atom)

NiEr6I10
Space group P-1 (No. 2), 17 atoms in the conventional cell
Cell: a = 7.466 Å, b = 9.384 Å, c = 9.396 Å, α = 107.42 °, β = 97.03 °, γ = 105.01 °
Er ×2 at 0.3487 0.1249 0.1645
Er ×2 at 0.9718 0.2848 0.0856
Er ×2 at 0.8875 0.9611 0.2406
Ni ×1 at 0.0000 0.0000 0.0000
I ×2 at 0.3625 0.4612 0.2778
I ×2 at 0.7836 0.2655 0.3563
I ×2 at 0.5485 0.1902 0.9047
I ×2 at 0.7315 0.9097 0.5320
I ×2 at 0.9105 0.6252 0.1854
Volume 592.2 Å³ per formula unit, formation energy -1.360 eV/atom

Na3ScBr6
Space group P-31c (No. 163), 20 atoms in the conventional cell
Cell: a = 7.199 Å, c = 12.975 Å
Na ×4 at 0.6667 0.3333 0.4633
Na ×2 at 0.0000 0.0000 0.7500
Sc ×2 at 0.6667 0.3333 0.7500
Br ×12 at 0.3629 0.3179 0.8708
Volume 291.1 Å³ per formula unit, formation energy -1.885 eV/atom

Pb3S
Space group Pm-3m (No. 221), 4 atoms in the conventional cell
Cell: a = 4.738 Å
Pb ×3 at 0.0000 0.5000 0.5000
S ×1 at 0.0000 0.0000 0.0000
Volume 106.4 Å³ per formula unit, formation energy 0.054 eV/atom

FeTi3Sn2P6O24
Space group R3 (No. 146), 108 atoms in the conventional cell
Cell: a = 8.302 Å, c = 23.128 Å
Ti ×3 at 0.0000 0.0000 0.8531
Ti ×3 at 0.6667 0.3333 0.9797
Ti ×3 at 0.6667 0.3333 0.6776
Fe ×3 at 0.3333 0.6667 0.8242
Sn ×3 at 0.3333 0.6667 0.6912
Sn ×3 at 0.6667 0.3333 0.8174
P ×9 at 0.2871 0.2795 0.7498
P ×9 at 0.6238 0.6625 0.9149
O ×9 at 0.8193 0.0158 0.6940
O ×9 at 0.7885 0.8535 0.8994
O ×9 at 0.4864 0.5763 0.8667
O ×9 at 0.6997 0.5356 0.9321
O ×9 at 0.2161 0.1555 0.8027
O ×9 at 0.2665 0.4531 0.7561
O ×9 at 0.4975 0.3447 0.7436
O ×9 at 0.3036 0.8407 0.9706
Volume 460.2 Å³ per formula unit, formation energy -2.576 eV/atom

Rb2SnAs2
Space group Ibam (No. 72), 20 atoms in the conventional cell
Cell: a = 7.401 Å, b = 13.917 Å, c = 6.874 Å
Rb ×8 at 0.1605 0.8553 0.0000
Sn ×4 at 0.0000 0.5000 0.7500
As ×8 at 0.3173 0.8958 0.5000
Volume 177.0 Å³ per formula unit, formation energy -0.502 eV/atom

MgFe3P3O12
Space group P1 (No. 1), 19 atoms in the conventional cell
Cell: a = 4.891 Å, b = 5.089 Å, c = 10.167 Å, α = 77.61 °, β = 84.38 °, γ = 62.28 °
Mg ×1 at 0.2039 0.9875 0.1588
Fe ×1 at 0.8998 0.6323 0.9647
Fe ×1 at 0.7460 0.7176 0.3668
Fe ×1 at 0.7082 0.5660 0.6672
P ×1 at 0.0623 0.9709 0.4945
P ×1 at 0.3878 0.1316 0.8269
P ×1 at 0.5056 0.3979 0.1633
O ×1 at 0.0477 0.3824 0.8216
O ×1 at 0.4164 0.8002 0.5122
O ×1 at 0.4452 0.1391 0.2372
O ×1 at 0.9433 0.3015 0.5089
O ×1 at 0.4171 0.8594 0.7752
O ×1 at 0.7989 0.2955 0.0761
O ×1 at 0.9198 0.8063 0.5955
O ×1 at 0.5437 0.5813 0.2541
O ×1 at 0.4865 0.0146 0.9775
O ×1 at 0.5919 0.2604 0.7493
O ×1 at 0.2093 0.6334 0.0814
O ×1 at 0.9915 0.9514 0.3522
Volume 218.8 Å³ per formula unit, formation energy -2.319 eV/atom

KGdH4P2O9
Space group P2_1/c (No. 14), 68 atoms in the conventional cell
Cell: a = 7.690 Å, b = 10.516 Å, c = 10.180 Å, β = 93.05 °
K ×4 at 0.2530 0.7846 0.1445
Gd ×4 at 0.7490 0.8790 0.1670
P ×4 at 0.9674 0.6526 0.3744
P ×4 at 0.6038 0.6048 0.3329
H ×4 at 0.8477 0.8870 0.4574
H ×4 at 0.7173 0.0027 0.4538
H ×4 at 0.4193 0.5755 0.8700
H ×4 at 0.4610 0.6902 0.9581
O ×4 at 0.7819 0.9446 0.3997
O ×4 at 0.3752 0.6231 0.9432
O ×4 at 0.9620 0.7588 0.2749
O ×4 at 0.1287 0.5717 0.3694
O ×4 at 0.9358 0.7003 0.5116
O ×4 at 0.8055 0.5585 0.3343
O ×4 at 0.5823 0.7129 0.2355
O ×4 at 0.5062 0.4871 0.2865
O ×4 at 0.5703 0.6455 0.4722
Volume 205.5 Å³ per formula unit, formation energy -2.337 eV/atom

BaCo3La2O9
Space group P-3 (No. 147), 30 atoms in the conventional cell
Cell: a = 5.477 Å, c = 13.247 Å
Ba ×2 at 0.0000 0.0000 0.7503
La ×2 at 0.3333 0.6667 0.5826
La ×2 at 0.3333 0.6667 0.0824
Co ×1 at 0.0000 0.0000 0.0000
Co ×1 at 0.0000 0.0000 0.5000
Co ×2 at 0.3333 0.6667 0.3336
Co ×2 at 0.3333 0.6667 0.8307
O ×6 at 0.5208 0.5150 0.7478
O ×6 at 0.7826 0.1338 0.5792
O ×6 at 0.8778 0.2134 0.0768
Volume 172.2 Å³ per formula unit, formation energy -2.316 eV/atom